## Crystal structures of ZrSCl6O (computed, from a machine-learned potential, ±1.4 kcal/mol)

1) P2_1/c, 229.0 Å³ per formula unit, energy above the lowest 0.0 kcal/mol
   Zr: 1 O at 2.26 Å, 5 Cl at 2.34–2.58 Å
   S: 1 O at 1.47 Å, 2 Cl at 2.03 Å
   Cl: 0 to 2 Zr at 2.34–2.58 Å, 0 to 1 S at 2.03 Å
   O: 1 S at 1.47 Å, 1 Zr at 2.26 Å

2) P2_1/c, 249.3 Å³ per formula unit, energy above the lowest 2.8 kcal/mol
   Zr: 1 O at 2.26 Å, 5 Cl at 2.34–2.58 Å
   S: 1 O at 1.46 Å, 2 Cl at 2.03 Å
   Cl: 0 to 1 S at 2.03 Å, 0 to 2 Zr at 2.34–2.58 Å
   O: 1 S at 1.46 Å, 1 Zr at 2.26 Å